# Crystal structures (calculated, ±0.7 kcal/mol per atom)

### CaC4S4O4
Space group P-1 (No. 2), 52 atoms in the conventional cell
Cell: a = 8.097 Å, b = 9.617 Å, c = 10.999 Å, α = 76.68 °, β = 85.27 °, γ = 70.92 °
Ca ×2 at 0.8963 0.8279 0.7243
Ca ×2 at 0.4289 0.8195 0.7255
C ×2 at 0.2866 0.3961 0.8195
C ×2 at 0.6994 0.5955 0.3143
C ×2 at 0.0184 0.7575 0.3032
C ×2 at 0.9616 0.2463 0.8364
C ×2 at 0.1680 0.6284 0.3185
C ×2 at 0.8157 0.3804 0.8108
C ×2 at 0.4351 0.2511 0.8344
C ×2 at 0.5736 0.7366 0.3015
S ×2 at 0.9975 0.9045 0.3803
S ×2 at 0.0925 0.1314 0.9480
S ×2 at 0.1378 0.5066 0.8911
S ×2 at 0.8218 0.4407 0.4120
S ×2 at 0.3167 0.5116 0.4277
S ×2 at 0.6765 0.5356 0.8620
S ×2 at 0.5204 0.8729 0.3979
S ×2 at 0.5856 0.1419 0.9352
O ×2 at 0.4420 0.8141 0.9406
O ×2 at 0.5763 0.1834 0.4909
O ×2 at 0.5127 0.5590 0.7883
O ×2 at 0.9525 0.8206 0.9282
O ×2 at 0.0770 0.1467 0.4942
O ×2 at 0.7337 0.6711 0.7886
O ×2 at 0.1351 0.9586 0.6997
O ×2 at 0.5997 0.9906 0.6901
Volume 196.9 Å³ per formula unit, formation energy -158 kcal/mol

### Ca3SiCSO24
Space group P1 (No. 1), 60 atoms in the conventional cell
Cell: a = 9.556 Å, b = 9.643 Å, c = 10.230 Å, α = 88.91 °, β = 87.98 °, γ = 61.06 °
Ca ×1 at 0.9130 0.8318 0.6667
Ca ×1 at 0.2560 0.8580 0.7689
Ca ×1 at 0.8754 0.2942 0.6368
Ca ×1 at 0.1346 0.1712 0.1071
Ca ×1 at 0.7471 0.1179 0.2639
Ca ×1 at 0.2049 0.7576 0.1423
Si ×1 at 0.0523 0.9833 0.4537
Si ×1 at 0.9299 0.0304 0.9558
C ×1 at 0.9094 0.5625 0.9740
C ×1 at 0.1950 0.3004 0.4990
S ×1 at 0.6801 0.6390 0.6693
S ×1 at 0.3221 0.3289 0.1707
O ×1 at 0.0487 0.0081 0.6071
O ×1 at 0.9629 0.0159 0.1085
O ×1 at 0.9164 0.9079 0.4289
O ×1 at 0.2421 0.9722 0.4107
O ×1 at 0.9539 0.1506 0.3683
O ×1 at 0.0710 0.0937 0.8981
O ×1 at 0.7311 0.0647 0.9641
O ×1 at 0.0024 0.8656 0.8678
O ×1 at 0.7277 0.7599 0.6357
O ×1 at 0.5178 0.7174 0.7277
O ×1 at 0.7927 0.5221 0.7628
O ×1 at 0.2130 0.2969 0.2576
O ×1 at 0.4850 0.2514 0.2221
O ×1 at 0.2632 0.5006 0.1633
O ×1 at 0.8482 0.6982 0.9605
O ×1 at 0.5871 0.4226 0.9692
O ×1 at 0.9715 0.4267 0.9936
O ×1 at 0.3290 0.2611 0.5061
O ×1 at 0.4238 0.6050 0.3691
O ×1 at 0.0591 0.3388 0.4997
O ×1 at 0.6886 0.5477 0.5530
O ×1 at 0.3204 0.2620 0.0433
O ×1 at 0.4547 0.5103 0.9315
O ×1 at 0.4359 0.4941 0.4332
O ×1 at 0.6911 0.0340 0.8492
O ×1 at 0.1566 0.7502 0.9241
O ×1 at 0.8948 0.1878 0.8620
O ×1 at 0.2701 0.9526 0.2827
O ×1 at 0.7938 0.2331 0.4385
O ×1 at 0.0887 0.8196 0.3718
O ×1 at 0.6235 0.8643 0.3135
O ×1 at 0.4710 0.8308 0.0530
O ×1 at 0.7540 0.4617 0.2617
O ×1 at 0.3415 0.1716 0.7911
O ×1 at 0.5505 0.2493 0.6461
O ×1 at 0.2231 0.5501 0.6763
O ×1 at 0.0852 0.5499 0.6860
O ×1 at 0.3960 0.0381 0.7346
O ×1 at 0.6047 0.3286 0.7020
O ×1 at 0.8412 0.5230 0.2745
O ×1 at 0.5783 0.9728 0.3968
O ×1 at 0.4908 0.7104 0.1248
O ×1 at 0.1988 0.6966 0.6376
O ×1 at 0.1938 0.2649 0.7847
O ×1 at 0.6508 0.1156 0.6011
O ×1 at 0.8072 0.3439 0.1826
O ×1 at 0.7169 0.8653 0.2216
O ×1 at 0.3114 0.9169 0.0135
Volume 412.2 Å³ per formula unit, formation energy -795 kcal/mol

### Ca5Si2C2O13
Space group P2_1/c (No. 14), 88 atoms in the conventional cell
Cell: a = 7.541 Å, b = 10.210 Å, c = 15.029 Å, β = 105.12 °
Ca ×4 at 0.0455 0.5888 0.6234
Ca ×4 at 0.5608 0.9227 0.1380
Ca ×4 at 0.3922 0.7932 0.3183
Ca ×4 at 0.9101 0.7887 0.3242
Ca ×4 at 0.2506 0.0056 0.4968
Si ×4 at 0.4306 0.0863 0.2957
Si ×4 at 0.8622 0.0799 0.2979
C ×4 at 0.3406 0.3086 0.5307
C ×4 at 0.1828 0.6980 0.4779
O ×4 at 0.6347 0.0840 0.2737
O ×4 at 0.8850 0.9699 0.2245
O ×4 at 0.4469 0.0288 0.3974
O ×4 at 0.9440 0.0236 0.4005
O ×4 at 0.3700 0.2366 0.2721
O ×4 at 0.7185 0.3198 0.4408
O ×4 at 0.9132 0.2269 0.2749
O ×4 at 0.6785 0.0216 0.7783
O ×4 at 0.7007 0.7075 0.9263
O ×4 at 0.2131 0.7045 0.9285
O ×4 at 0.5179 0.8758 0.9291
O ×4 at 0.0420 0.8750 0.9445
O ×4 at 0.2483 0.1638 0.9497
Volume 279.3 Å³ per formula unit, formation energy -1533 kcal/mol

### Ca7Si6CO23
Space group P1 (No. 1), 37 atoms in the conventional cell
Cell: a = 6.565 Å, b = 9.421 Å, c = 9.424 Å, α = 109.12 °, β = 104.38 °, γ = 104.55 °
Ca ×1 at 0.9871 0.9356 0.6415
Ca ×1 at 0.0092 0.3604 0.0620
Ca ×1 at 0.0125 0.0603 0.3533
Ca ×1 at 0.9857 0.6517 0.9394
Ca ×1 at 0.4998 0.0040 0.9939
Ca ×1 at 0.4991 0.7467 0.2520
Ca ×1 at 0.4988 0.2582 0.7415
Si ×1 at 0.4309 0.6319 0.8328
Si ×1 at 0.5670 0.1658 0.3668
Si ×1 at 0.5636 0.3714 0.1626
Si ×1 at 0.4333 0.8361 0.6271
Si ×1 at 0.9991 0.3319 0.6678
Si ×1 at 0.9993 0.6696 0.3298
C ×1 at 0.9956 0.9832 0.0114
O ×1 at 0.4771 0.2357 0.2324
O ×1 at 0.5207 0.7671 0.7631
O ×1 at 0.1890 0.4984 0.6981
O ×1 at 0.8111 0.2987 0.4994
O ×1 at 0.8107 0.5000 0.2943
O ×1 at 0.1878 0.7025 0.4978
O ×1 at 0.3890 0.4593 0.1388
O ×1 at 0.6086 0.8615 0.5398
O ×1 at 0.6060 0.5450 0.8600
O ×1 at 0.3925 0.1396 0.4549
O ×1 at 0.3756 0.7319 0.9843
O ×1 at 0.6211 0.0139 0.2658
O ×1 at 0.6115 0.2730 0.0069
O ×1 at 0.3834 0.9910 0.7250
O ×1 at 0.0940 0.1865 0.6393
O ×1 at 0.9032 0.3636 0.8125
O ×1 at 0.9012 0.8126 0.3620
O ×1 at 0.0973 0.6402 0.1864
O ×1 at 0.8775 0.6640 0.6644
O ×1 at 0.1119 0.3249 0.3238
O ×1 at 0.0815 0.9477 0.9012
O ×1 at 0.9143 0.0961 0.0345
O ×1 at 0.9904 0.9039 0.0973
Volume 497.0 Å³ per formula unit, formation energy -2512 kcal/mol

### Ca2Y2Si2CO16
Space group P-1 (No. 2), 92 atoms in the conventional cell
Cell: a = 6.697 Å, b = 12.206 Å, c = 15.143 Å, α = 86.28 °, β = 82.68 °, γ = 89.22 °
Ca ×2 at 0.1976 0.0770 0.0549
Ca ×2 at 0.3296 0.3858 0.5689
Ca ×2 at 0.7050 0.5858 0.9683
Ca ×2 at 0.7540 0.9802 0.4523
Y ×2 at 0.3470 0.0580 0.2747
Y ×2 at 0.0349 0.4844 0.7813
Y ×2 at 0.5712 0.5765 0.6779
Y ×2 at 0.8770 0.9000 0.2078
Si ×2 at 0.6661 0.1027 0.0666
Si ×2 at 0.8230 0.4072 0.5805
Si ×2 at 0.2365 0.6588 0.9172
Si ×2 at 0.1413 0.8434 0.4224
C ×2 at 0.4642 0.2132 0.4126
C ×2 at 0.1155 0.2962 0.8864
O ×2 at 0.9829 0.1266 0.4858
O ×2 at 0.6450 0.4114 0.0145
O ×2 at 0.9751 0.5882 0.4916
O ×2 at 0.4207 0.9220 0.0280
O ×2 at 0.6723 0.0060 0.2964
O ×2 at 0.6752 0.5515 0.8191
O ×2 at 0.3044 0.4847 0.6963
O ×2 at 0.1177 0.0095 0.1996
O ×2 at 0.9763 0.1515 0.3193
O ×2 at 0.5558 0.3036 0.8220
O ×2 at 0.9723 0.6739 0.7018
O ×2 at 0.4859 0.8619 0.2130
O ×2 at 0.9025 0.2466 0.3110
O ×2 at 0.6329 0.2128 0.8036
O ×2 at 0.8309 0.0085 0.0829
O ×2 at 0.6318 0.4773 0.5554
O ×2 at 0.0351 0.6141 0.8857
O ×2 at 0.2983 0.9384 0.3875
O ×2 at 0.4746 0.1174 0.1391
O ×2 at 0.8486 0.4537 0.6768
O ×2 at 0.3939 0.6623 0.8165
O ×2 at 0.9757 0.8605 0.3449
O ×2 at 0.7989 0.2164 0.0529
O ×2 at 0.7606 0.2773 0.5926
O ×2 at 0.4919 0.1212 0.4524
O ×2 at 0.1287 0.3943 0.9107
O ×2 at 0.5089 0.6949 0.5547
O ×2 at 0.8184 0.7867 0.0722
O ×2 at 0.4076 0.2213 0.3334
O ×2 at 0.0358 0.2864 0.8135
O ×2 at 0.3944 0.3353 0.1707
O ×2 at 0.2281 0.1901 0.6369
Volume 306.3 Å³ per formula unit, formation energy -1234 kcal/mol

### Ca2Y2Si4CO16
Space group Pnma (No. 62), 100 atoms in the conventional cell
Cell: a = 14.237 Å, b = 12.996 Å, c = 6.693 Å
Ca ×8 at 0.9537 0.5665 0.2037
Y ×8 at 0.7199 0.5600 0.3875
Si ×8 at 0.6475 0.6304 0.8890
Si ×8 at 0.9301 0.6322 0.6632
C ×4 at 0.6203 0.7500 0.3879
O ×8 at 0.5355 0.6086 0.9381
O ×8 at 0.6722 0.5541 0.7055
O ×8 at 0.7160 0.5932 0.0625
O ×4 at 0.6583 0.7500 0.8306
O ×8 at 0.9169 0.5520 0.8464
O ×8 at 0.8628 0.6142 0.4759
O ×4 at 0.9292 0.7500 0.7472
O ×8 at 0.5772 0.6638 0.3807
O ×4 at 0.7096 0.7500 0.4005
O ×4 at 0.8941 0.7500 0.1296
Volume 309.6 Å³ per formula unit, formation energy -1775 kcal/mol


# Crystal structure

### CaCTeO5
Space group Pbca (No. 61), 64 atoms in the conventional cell
Cell: a = 6.871 Å, b = 11.153 Å, c = 10.500 Å
Ca ×8 at 0.5191 0.8277 0.4903; neighbours 8 O at 2.37–2.69 Å
Te ×8 at 0.9093 0.9852 0.6342; neighbours 4 O at 1.83–2.28 Å
C ×8 at 0.7664 0.2621 0.2554; neighbours 3 O at 1.27–1.30 Å
O ×8 at 0.5229 0.3921 0.4734; neighbours 2 Te at 1.94–2.04 Å, 1 Ca at 2.50 Å
O ×8 at 0.8599 0.3617 0.2738; neighbours 1 C at 1.30 Å, 1 Te at 2.28 Å, 1 Ca at 2.45 Å
O ×8 at 0.2299 0.3034 0.6491; neighbours 1 C at 1.27 Å, 2 Ca at 2.40–2.69 Å
O ×8 at 0.6566 0.0028 0.5830; neighbours 1 Te at 1.83 Å, 2 Ca at 2.37 Å
O ×8 at 0.2795 0.7696 0.8585; neighbours 1 C at 1.29 Å, 2 Ca at 2.41–2.48 Å
Volume 100.6 Å³ per formula unit, formation energy −372 kcal/mol